Numbers of N neighbours of Mo, 109 sites with N alone (computed)

neighbours	share
4	82%
6	10%
5	6%
other	2%